# Relaxed crystal structures (computed, ±3 kJ/mol per atom)

Na5Si6O18
Space group P-1 (No. 2), 29 atoms in the conventional cell
Cell: a = 7.449 Å, b = 7.851 Å, c = 8.984 Å, α = 111.01 °, β = 99.03 °, γ = 110.38 °
Na ×1; neighbours 6 O at 2.25–2.74 Å
Na ×2; neighbours 6 O at 2.22–3.00 Å
Na ×2; neighbours 5 O at 2.23–2.71 Å
Si ×2; neighbours 4 O at 1.62 Å
Si ×2; neighbours 4 O at 1.59–1.64 Å
Si ×2; neighbours 4 O at 1.55–1.69 Å
O ×2; neighbours 2 Si at 1.63 Å, 2 Na at 2.71–3.00 Å
O ×2; neighbours 1 Si at 1.62 Å, 1 Na at 2.24 Å
O ×2; neighbours 1 Si at 1.63 Å, 1 Na at 2.38 Å
O ×2; neighbours 2 Si at 1.63 Å, 1 Na at 2.64 Å
O ×2; neighbours 2 Si at 1.63–1.66 Å, 2 Na at 2.49–2.51 Å
O ×2; neighbours 1 Si at 1.59 Å, 2 Na at 2.22–2.32 Å
O ×2; neighbours 1 Si at 1.55 Å, 3 Na at 2.23–2.74 Å
O ×2; neighbours 1 O at 1.50 Å, 1 Si at 1.69 Å, 1 Na at 2.65 Å
O ×2; neighbours 1 Si at 1.60 Å, 1 Na at 2.25 Å
Volume 435.2 Å³ per formula unit, formation energy -6098 kJ/mol

Na2SiO9
Space group P2_1 (No. 4), 24 atoms in the conventional cell
Cell: a = 6.622 Å, b = 6.014 Å, c = 10.436 Å, β = 90.99 °
Na ×2; neighbours 6 O at 2.17–2.73 Å
Na ×2; neighbours 5 O at 2.24–2.56 Å
Si ×2; neighbours 4 O at 1.55–1.78 Å
O ×2; neighbours 1 Si at 1.64 Å, 1 Na at 2.30 Å
O ×2; neighbours 1 O at 1.34 Å, 1 Si at 1.78 Å, 1 Na at 2.41 Å
O ×2; neighbours 1 Si at 1.59 Å, 3 Na at 2.35–2.49 Å
O ×2; neighbours 1 Si at 1.55 Å, 2 Na at 2.17–2.24 Å
O ×2; neighbours 1 O at 1.20 Å
O ×2; neighbours 1 O at 1.20 Å, 1 Na at 2.73 Å
O ×2; neighbours 1 O at 1.20 Å
O ×2; neighbours 1 O at 1.20 Å, 1 Na at 2.69 Å
O ×2; neighbours 1 O at 1.34 Å, 2 Na at 2.50–2.56 Å
Volume 207.8 Å³ per formula unit, formation energy -1226 kJ/mol

NaSi3O6
Space group R3m (No. 160), 240 atoms in the conventional cell
Cell: a = 16.238 Å, c = 19.975 Å
Na ×9; neighbours 4 O at 2.29–2.43 Å
Na ×9; neighbours 3 O at 2.19–2.46 Å
Na ×3; neighbours 6 O at 2.66–2.83 Å
Na ×3; neighbours 6 O at 2.55–2.71 Å
Si ×18; neighbours 4 O at 1.59–1.63 Å
Si ×18; neighbours 4 O at 1.58–1.64 Å
Si ×18; neighbours 4 O at 1.68–1.79 Å, 1 Si at 2.24 Å
Si ×18; neighbours 4 O at 1.58–1.63 Å
O ×18; neighbours 2 Si at 1.58–1.68 Å
O ×18; neighbours 2 Si at 1.61 Å
O ×18; neighbours 2 Si at 1.59–1.79 Å, 1 Na at 2.29 Å
O ×18; neighbours 2 Si at 1.63 Å, 1 Na at 2.46 Å
O ×9; neighbours 2 Si at 1.60 Å
O ×9; neighbours 2 Si at 1.75 Å, 1 Na at 2.19 Å
O ×9; neighbours 2 Si at 1.64 Å, 1 Na at 2.66 Å
O ×9; neighbours 2 Si at 1.63 Å, 1 Na at 2.55 Å
O ×9; neighbours 2 Si at 1.62 Å, 1 Na at 2.71 Å
O ×9; neighbours 2 Si at 1.62 Å, 1 Na at 2.83 Å
O ×18; neighbours 2 Si at 1.58–1.69 Å, 1 Na at 2.43 Å
Volume 190.0 Å³ per formula unit, formation energy -2691 kJ/mol

Na2Si2O5
Space group P2_1/c (No. 14), 36 atoms in the conventional cell
Cell: a = 4.810 Å, b = 11.972 Å, c = 9.596 Å, β = 119.46 °
Na ×4; neighbours 5 O at 2.32–2.56 Å
Na ×4; neighbours 6 O at 2.32–2.96 Å
Si ×4; neighbours 4 O at 1.58–1.64 Å
Si ×4; neighbours 4 O at 1.58–1.64 Å
O ×4; neighbours 2 Si at 1.63 Å, 1 Na at 2.46 Å
O ×4; neighbours 1 Si at 1.58 Å, 4 Na at 2.32–2.56 Å
O ×4; neighbours 2 Si at 1.63 Å, 1 Na at 2.39 Å
O ×4; neighbours 1 Si at 1.58 Å, 4 Na at 2.34–2.54 Å
O ×4; neighbours 2 Si at 1.62 Å, 1 Na at 2.96 Å
Volume 120.3 Å³ per formula unit, formation energy -2486 kJ/mol

Na8Si7O18
Space group R-3m (No. 166), 99 atoms in the conventional cell
Cell: a = 9.860 Å, c = 12.955 Å
Na ×6; neighbours 6 O at 2.20–2.40 Å
Na ×9; neighbours 8 O at 2.51–2.59 Å
Na ×9; neighbours 8 O at 2.24–2.68 Å
Si ×3; neighbours 6 O at 1.80 Å
Si ×18; neighbours 4 O at 1.57–1.66 Å
O ×18; neighbours 2 Si at 1.66 Å, 3 Na at 2.31–2.59 Å
O ×18; neighbours 2 Si at 1.61–1.80 Å, 3 Na at 2.40–2.68 Å
O ×18; neighbours 1 Si at 1.57 Å, 4 Na at 2.20–2.51 Å
Volume 363.6 Å³ per formula unit, formation energy -8918 kJ/mol

Na2Si4O9
Space group P2_1/c (No. 14), 180 atoms in the conventional cell
Cell: a = 10.813 Å, b = 9.282 Å, c = 21.928 Å, β = 119.15 °
Na ×4; neighbours 7 O at 2.42–3.04 Å
Na ×4; neighbours 8 O at 2.43–2.70 Å
Na ×4; neighbours 9 O at 2.37–3.00 Å
Na ×4; neighbours 7 O at 2.23–2.99 Å
Na ×4; neighbours 7 O at 2.25–2.92 Å
Na ×4; neighbours 7 O at 2.33–3.04 Å
Si ×4; neighbours 6 O at 1.76–1.82 Å
Si ×4; neighbours 4 O at 1.59–1.65 Å
Si ×4; neighbours 4 O at 1.58–1.65 Å
Si ×4; neighbours 6 O at 1.75–1.82 Å
Si ×4; neighbours 6 O at 1.75–1.79 Å
Si ×4; neighbours 4 O at 1.59–1.66 Å
Si ×4; neighbours 4 O at 1.58–1.65 Å
Si ×4; neighbours 4 O at 1.60–1.65 Å
Si ×4; neighbours 4 O at 1.59–1.66 Å
Si ×4; neighbours 4 O at 1.58–1.65 Å
Si ×4; neighbours 4 O at 1.60–1.65 Å
Si ×4; neighbours 4 O at 1.58–1.65 Å
O ×4; neighbours 2 Si at 1.58–1.76 Å, 1 Na at 2.43 Å
O ×4; neighbours 2 Si at 1.59–1.76 Å, 1 Na at 2.53 Å
O ×4; neighbours 2 Si at 1.60–1.77 Å, 1 Na at 2.49 Å
O ×4; neighbours 2 Si at 1.62 Å, 2 Na at 2.42–3.04 Å
O ×4; neighbours 2 Si at 1.59–1.76 Å, 2 Na at 2.68–3.00 Å
O ×4; neighbours 2 Si at 1.59–1.79 Å, 2 Na at 2.47–2.84 Å
O ×4; neighbours 2 Si at 1.58–1.75 Å, 1 Na at 2.47 Å
O ×4; neighbours 2 Si at 1.60–1.82 Å, 2 Na at 2.41–2.44 Å
O ×4; neighbours 2 Si at 1.60–1.78 Å, 2 Na at 2.32–2.71 Å
O ×4; neighbours 2 Si at 1.60–1.77 Å, 2 Na at 2.27–2.92 Å
O ×4; neighbours 2 Si at 1.64–1.65 Å, 2 Na at 2.59 Å
O ×4; neighbours 2 Si at 1.65 Å, 2 Na at 2.58–2.67 Å
O ×4; neighbours 2 Si at 1.63–1.65 Å, 2 Na at 2.42–2.70 Å
O ×4; neighbours 2 Si at 1.60–1.78 Å, 2 Na at 2.38–2.57 Å
O ×4; neighbours 2 Si at 1.61–1.80 Å, 2 Na at 2.42 Å
O ×4; neighbours 2 Si at 1.59–1.76 Å, 1 Na at 2.25 Å
O ×4; neighbours 2 Si at 1.65 Å, 2 Na at 2.56–2.65 Å
O ×4; neighbours 2 Si at 1.63 Å, 1 Na at 2.49 Å
O ×4; neighbours 2 Si at 1.58–1.75 Å, 1 Na at 2.40 Å
O ×4; neighbours 2 Si at 1.58–1.75 Å, 1 Na at 2.42 Å
O ×4; neighbours 2 Si at 1.60–1.78 Å, 2 Na at 2.37–2.99 Å
O ×4; neighbours 2 Si at 1.64 Å, 2 Na at 2.62–2.83 Å
O ×4; neighbours 2 Si at 1.60–1.82 Å, 2 Na at 2.27–2.42 Å
O ×4; neighbours 2 Si at 1.62 Å, 2 Na at 2.52–2.59 Å
O ×4; neighbours 2 Si at 1.61–1.78 Å, 1 Na at 2.33 Å
O ×4; neighbours 2 Si at 1.60–1.75 Å, 1 Na at 2.23 Å
O ×4; neighbours 2 Si at 1.63–1.65 Å, 3 Na at 2.44–3.04 Å
Volume 160.2 Å³ per formula unit, formation energy -4286 kJ/mol